# Crystal structure (computed, machine-learned potential, ±0.03 eV/atom)

### Li9Fe4B8O24
Space group P1 (No. 1), 45 atoms in the conventional cell
Cell: a = 8.069 Å, b = 8.241 Å, c = 8.659 Å, α = 68.75 °, β = 68.45 °, γ = 75.23 °
Li ×1 at 0.6106 0.7615 0.9002; neighbours 4 O at 1.83–2.11 Å
Li ×1 at 0.2681 0.9381 0.4053; neighbours 4 O at 1.82–2.14 Å
Li ×1 at 0.8878 0.7442 0.0948; neighbours 4 O at 1.85–2.12 Å
Li ×1 at 0.2414 0.5637 0.5904; neighbours 4 O at 1.85–2.15 Å
Li ×1 at 0.7412 0.4276 0.4138; neighbours 4 O at 1.84–2.10 Å
Li ×1 at 0.4363 0.2549 0.7702; neighbours 4 O at 1.93–2.12 Å
Li ×1 at 0.0937 0.2619 0.9084; neighbours 4 O at 1.88–2.04 Å
Li ×1 at 0.7217 0.0667 0.5895; neighbours 4 O at 1.84–2.24 Å
Li ×1 at 0.3888 0.2359 0.1250; neighbours 4 O at 1.86–2.04 Å
Fe ×1 at 0.2634 0.8946 0.7956; neighbours 5 O at 1.85–2.52 Å
Fe ×1 at 0.7586 0.4041 0.7881; neighbours 4 O at 1.83–1.90 Å
Fe ×1 at 0.2447 0.5937 0.2162; neighbours 4 O at 1.85–1.91 Å
Fe ×1 at 0.7344 0.1030 0.2201; neighbours 4 O at 1.85–1.90 Å
B ×1 at 0.9566 0.8179 0.3944; neighbours 3 O at 1.34–1.39 Å
B ×1 at 0.5548 0.6850 0.5959; neighbours 3 O at 1.34–1.38 Å
B ×1 at 0.3106 0.9595 0.0547; neighbours 3 O at 1.31–1.41 Å
B ×1 at 0.2058 0.5367 0.9311; neighbours 3 O at 1.34–1.41 Å
B ×1 at 0.7980 0.4601 0.0699; neighbours 3 O at 1.32–1.41 Å
B ×1 at 0.6867 0.0545 0.9328; neighbours 3 O at 1.32–1.43 Å
B ×1 at 0.4605 0.3109 0.4140; neighbours 3 O at 1.35–1.40 Å
B ×1 at 0.0466 0.1767 0.6091; neighbours 3 O at 1.34–1.39 Å
O ×1 at 0.6918 0.9728 0.8248; neighbours 1 B at 1.32 Å, 2 Li at 1.83–1.84 Å
O ×1 at 0.8189 0.9492 0.4091; neighbours 1 B at 1.34 Å, 1 Fe at 1.90 Å, 1 Li at 1.95 Å
O ×1 at 0.4993 0.7847 0.7056; neighbours 1 B at 1.36 Å, 1 Fe at 1.90 Å, 1 Li at 2.11 Å
O ×1 at 0.7567 0.9776 0.0715; neighbours 1 B at 1.39 Å, 1 Fe at 1.86 Å, 1 Li at 1.92 Å
O ×1 at 0.1252 0.7134 0.9035; neighbours 1 B at 1.41 Å, 1 Fe at 1.85 Å, 1 Li at 2.05 Å
O ×1 at 0.7488 0.5421 0.9170; neighbours 1 B at 1.40 Å, 1 Fe at 1.83 Å, 1 Li at 1.85 Å
O ×1 at 0.4418 0.7358 0.4945; neighbours 1 B at 1.38 Å, 2 Li at 2.00–2.15 Å
O ×1 at 0.0706 0.7663 0.4957; neighbours 1 B at 1.39 Å, 2 Li at 2.01–2.14 Å
O ×1 at 0.6902 0.5511 0.5884; neighbours 1 B at 1.34 Å, 1 Fe at 1.90 Å, 1 Li at 1.98 Å
O ×1 at 0.3676 0.7814 0.0611; neighbours 1 B at 1.41 Å, 2 Fe at 1.86–2.52 Å, 1 Li at 1.95 Å
O ×1 at 0.2378 0.4467 0.8188; neighbours 1 B at 1.34 Å, 3 Li at 1.85–1.98 Å
O ×1 at 0.0107 0.7231 0.2808; neighbours 1 B at 1.36 Å, 1 Fe at 1.91 Å, 1 Li at 2.12 Å
O ×1 at 0.9899 0.2746 0.7213; neighbours 1 B at 1.36 Å, 1 Fe at 1.90 Å, 1 Li at 2.04 Å
O ×1 at 0.7774 0.5441 0.1808; neighbours 1 B at 1.32 Å, 2 Li at 1.84–1.85 Å
O ×1 at 0.6048 0.2337 0.9089; neighbours 1 B at 1.43 Å, 1 Fe at 1.86 Å, 2 Li at 2.04–2.06 Å
O ×1 at 0.9399 0.2317 0.5005; neighbours 1 B at 1.39 Å, 2 Li at 2.10–2.24 Å
O ×1 at 0.3213 0.4526 0.4076; neighbours 1 B at 1.40 Å, 1 Fe at 1.86 Å, 1 Li at 1.94 Å
O ×1 at 0.5525 0.2691 0.5283; neighbours 1 B at 1.35 Å, 3 Li at 1.91–1.99 Å
O ×1 at 0.2531 0.4586 0.0830; neighbours 1 B at 1.39 Å, 1 Fe at 1.85 Å, 1 Li at 1.87 Å
O ×1 at 0.8734 0.2822 0.0895; neighbours 1 B at 1.41 Å, 1 Fe at 1.85 Å, 1 Li at 1.91 Å
O ×1 at 0.2648 0.0584 0.9010; neighbours 1 B at 1.41 Å, 2 Li at 1.88–2.12 Å, 1 Fe at 1.89 Å
O ×1 at 0.5026 0.2188 0.2941; neighbours 1 B at 1.40 Å, 1 Fe at 1.86 Å, 1 Li at 1.94 Å
O ×1 at 0.1805 0.0413 0.6006; neighbours 1 B at 1.34 Å, 1 Fe at 1.92 Å, 1 Li at 1.98 Å
O ×1 at 0.3008 0.0290 0.1730; neighbours 1 B at 1.31 Å, 2 Li at 1.82–1.86 Å
Volume 494.2 Å³ per formula unit, formation energy -2.194 eV/atom